Relaxed crystal structures (calculated, ±0.03 eV/atom)

### Ba17Zn8Er16Pt4O57
Space group I4/m (No. 87), 204 atoms in the conventional cell
Cell: a = 22.709 Å, c = 5.673 Å
Ba ×8 at 0.2683 0.1892 0.0000; neighbours 9 O at 2.57–3.05 Å
Ba ×8 at 0.5674 0.9419 0.5000; neighbours 10 O at 2.70–3.21 Å
Ba ×8 at 0.3881 0.2243 0.5000; neighbours 10 O at 2.80–3.27 Å
Ba ×8 at 0.8424 0.1503 0.5000; neighbours 10 O at 2.70–3.27 Å
Ba ×2 at 0.5000 0.5000 0.5000; neighbours 10 O at 2.84–2.88 Å
Er ×8 at 0.7506 0.0066 0.5000; neighbours 7 O at 2.25–2.37 Å
Er ×8 at 0.0998 0.9878 0.5000; neighbours 7 O at 2.27–2.39 Å
Er ×8 at 0.3260 0.0497 0.0000; neighbours 7 O at 2.20–2.48 Å
Er ×8 at 0.5528 0.3278 0.5000; neighbours 7 O at 2.26–2.43 Å
Zn ×8 at 0.2888 0.1210 0.5000; neighbours 5 O at 1.93–2.11 Å
Zn ×8 at 0.5756 0.6332 0.5000; neighbours 5 O at 1.96–2.13 Å
Pt ×8 at 0.3559 0.9171 0.5000; neighbours 6 O at 2.01–2.08 Å
O ×16 at 0.0895 0.0650 0.7498; neighbours 1 Zn at 2.13 Å, 3 Er at 2.27–2.39 Å, 2 Ba at 2.88 Å
O ×16 at 0.3562 0.1235 0.2453; neighbours 1 Pt at 2.02 Å, 1 Zn at 2.11 Å, 1 Er at 2.28 Å, 3 Ba at 2.70–2.85 Å
O ×16 at 0.5719 0.2528 0.2510; neighbours 1 Zn at 2.04 Å, 3 Er at 2.26–2.33 Å, 2 Ba at 3.05–3.27 Å
O ×8 at 0.7311 0.1081 0.5000; neighbours 1 Pt at 2.06 Å, 1 Er at 2.35 Å, 4 Ba at 2.70–2.96 Å
O ×16 at 0.6670 0.0220 0.7416; neighbours 1 Pt at 2.01 Å, 2 Er at 2.20–2.37 Å, 3 Ba at 2.83–3.21 Å
O ×8 at 0.8412 0.1578 0.0000; neighbours 1 Zn at 1.96 Å, 1 Er at 2.43 Å, 4 Ba at 2.60–2.85 Å
O ×16 at 0.8239 0.0283 0.2488; neighbours 1 Zn at 2.02 Å, 3 Er at 2.25–2.32 Å, 2 Ba at 3.14–3.27 Å
O ×8 at 0.2607 0.2013 0.5000; neighbours 1 Zn at 1.93 Å, 5 Ba at 2.57–2.94 Å
O ×8 at 0.4455 0.9351 0.5000; neighbours 1 Pt at 2.08 Å, 1 Er at 2.48 Å, 4 Ba at 2.77–2.84 Å
O ×2 at 0.5000 0.5000 0.0000; neighbours 4 Er at 2.28 Å, 2 Ba at 2.84 Å
Volume 1462.7 Å³ per formula unit, formation energy −2.980 eV/atom

### Ba2ErReO6
Space group Fm-3m (No. 225), 40 atoms in the conventional cell
Cell: a = 8.331 Å
Ba ×8 at 0.2500 0.2500 0.7500; neighbours 12 O at 2.95 Å
Er ×4 at 0.5000 0.0000 0.0000; neighbours 6 O at 2.20 Å
Re ×4 at 0.0000 0.5000 0.5000; neighbours 6 O at 1.97 Å
O ×24 at 0.0000 0.0000 0.7640; neighbours 1 Re at 1.97 Å, 1 Er at 2.20 Å, 4 Ba at 2.95 Å
Volume 144.6 Å³ per formula unit, formation energy −2.953 eV/atom

### Ba4ErRu3O12
Space group R-3m (No. 166), 60 atoms in the conventional cell
Cell: a = 5.834 Å, c = 29.001 Å
Ba ×6 at 0.0000 0.0000 0.2856; neighbours 12 O at 2.85–3.09 Å
Ba ×6 at 0.0000 0.0000 0.1292; neighbours 12 O at 2.92–3.05 Å
Er ×3 at 0.6667 0.3333 0.3333; neighbours 6 O at 2.18 Å
Ru ×6 at 0.3333 0.6667 0.0802; neighbours 6 O at 1.92–2.02 Å, 1 Ru at 2.51 Å
Ru ×3 at 0.3333 0.6667 0.1667; neighbours 6 O at 2.00 Å, 2 Ru at 2.51 Å
O ×18 at 0.4915 0.5085 0.2897; neighbours 1 Ru at 1.92 Å, 1 Er at 2.18 Å, 4 Ba at 2.92–3.09 Å
O ×18 at 0.4890 0.5110 0.1239; neighbours 2 Ru at 2.00–2.02 Å, 4 Ba at 2.85–2.94 Å
Volume 284.9 Å³ per formula unit, formation energy −2.370 eV/atom

### Ba2ErSbO6
Space group Fm-3m (No. 225), 40 atoms in the conventional cell
Cell: a = 8.368 Å
Ba ×8 at 0.2500 0.7500 0.2500; neighbours 12 O at 2.96 Å
Er ×4 at 0.5000 0.0000 0.5000; neighbours 6 O at 2.20 Å
Sb ×4 at 0.5000 0.5000 0.5000; neighbours 6 O at 1.98 Å
O ×24 at 0.5000 0.7367 0.5000; neighbours 1 Sb at 1.98 Å, 1 Er at 2.20 Å, 4 Ba at 2.96 Å
Volume 146.5 Å³ per formula unit, formation energy −3.069 eV/atom

### BaEr2Si3O10
Space group P2_1/m (No. 11), 32 atoms in the conventional cell
Cell: a = 5.372 Å, b = 12.114 Å, c = 6.814 Å, β = 106.38 °
Ba ×2 at 0.2410 0.2500 0.4816; neighbours 12 O at 2.69–3.53 Å
Er ×4 at 0.8426 0.0992 0.8163; neighbours 6 O at 2.18–2.33 Å
Si ×2 at 0.4174 0.2500 0.0121; neighbours 4 O at 1.61–1.64 Å
Si ×4 at 0.6955 0.0610 0.2872; neighbours 4 O at 1.60–1.67 Å
O ×2 at 0.6298 0.2500 0.8862; neighbours 1 Si at 1.61 Å, 2 Er at 2.28 Å, 1 Ba at 2.95 Å
O ×2 at 0.1232 0.2500 0.8651; neighbours 1 Si at 1.62 Å, 2 Er at 2.33 Å, 1 Ba at 2.86 Å
O ×4 at 0.4507 0.1425 0.1624; neighbours 2 Si at 1.64–1.67 Å, 1 Ba at 3.01 Å
O ×4 at 0.5662 0.9443 0.3099; neighbours 1 Si at 1.60 Å, 1 Er at 2.19 Å, 1 Ba at 2.79 Å
O ×4 at 0.8381 0.1226 0.4979; neighbours 1 Si at 1.61 Å, 1 Er at 2.18 Å, 2 Ba at 2.69–3.53 Å
O ×4 at 0.8973 0.0503 0.1477; neighbours 1 Si at 1.64 Å, 2 Er at 2.26 Å, 1 Ba at 3.47 Å
Volume 212.7 Å³ per formula unit, formation energy −3.573 eV/atom

### Ba2ErV3O11
Space group P2_1/c (No. 14), 68 atoms in the conventional cell
Cell: a = 12.263 Å, b = 7.643 Å, c = 11.038 Å, β = 104.07 °
Ba ×4 at 0.2238 0.7247 0.5533; neighbours 12 O at 2.69–3.40 Å
Ba ×4 at 0.4460 0.2559 0.6087; neighbours 11 O at 2.75–3.08 Å
Er ×4 at 0.0113 0.4897 0.7822; neighbours 7 O at 2.21–2.45 Å
V ×4 at 0.0926 0.2449 0.5203; neighbours 4 O at 1.66–1.77 Å
V ×4 at 0.3197 0.4844 0.8256; neighbours 4 O at 1.66–1.79 Å
V ×4 at 0.3097 0.0207 0.8229; neighbours 4 O at 1.66–1.80 Å
O ×4 at 0.1852 0.5596 0.7767; neighbours 1 V at 1.71 Å, 1 Er at 2.21 Å, 2 Ba at 2.91–3.40 Å
O ×4 at 0.8277 0.4553 0.7079; neighbours 1 V at 1.71 Å, 1 Er at 2.22 Å, 2 Ba at 3.12–3.36 Å
O ×4 at 0.3384 0.2516 0.8332; neighbours 2 V at 1.79 Å, 2 Ba at 3.01–3.08 Å
O ×4 at 0.6208 0.0612 0.5329; neighbours 1 V at 1.66 Å, 3 Ba at 2.85–2.90 Å
O ×4 at 0.6063 0.0625 0.7716; neighbours 1 V at 1.67 Å, 3 Ba at 2.75–2.84 Å
O ×4 at 0.0058 0.1999 0.8759; neighbours 1 V at 1.74 Å, 2 Er at 2.34–2.45 Å, 1 Ba at 3.11 Å
O ×4 at 0.1132 0.0289 0.4966; neighbours 1 V at 1.70 Å, 1 Er at 2.40 Å, 1 Ba at 2.69 Å
O ×4 at 0.2129 0.3550 0.5517; neighbours 1 V at 1.66 Å, 2 Ba at 2.83–2.87 Å
O ×4 at 0.0187 0.2681 0.6384; neighbours 1 V at 1.77 Å, 2 Er at 2.34–2.36 Å, 1 Ba at 3.20 Å
O ×4 at 0.6311 0.4437 0.7865; neighbours 1 V at 1.66 Å, 3 Ba at 2.75–2.98 Å
O ×4 at 0.6182 0.4363 0.5413; neighbours 1 V at 1.67 Å, 3 Ba at 2.71–2.87 Å
Volume 250.9 Å³ per formula unit, formation energy −3.054 eV/atom

### BaZnEr2O5
Space group Pnma (No. 62), 36 atoms in the conventional cell
Cell: a = 12.238 Å, b = 5.666 Å, c = 7.006 Å
Ba ×4 at 0.6005 0.7500 0.0785; neighbours 11 O at 2.70–3.25 Å
Er ×4 at 0.5742 0.2500 0.4000; neighbours 7 O at 2.27–2.34 Å
Er ×4 at 0.7079 0.7500 0.6214; neighbours 7 O at 2.27–2.36 Å
Zn ×4 at 0.6505 0.2500 0.8097; neighbours 5 O at 1.97–2.11 Å
O ×4 at 0.1011 0.2500 0.4230; neighbours 1 Zn at 1.97 Å, 2 Er at 2.29–2.36 Å, 3 Ba at 2.70–2.83 Å
O ×8 at 0.7754 0.0004 0.8602; neighbours 1 Zn at 2.11 Å, 3 Er at 2.32–2.34 Å, 2 Ba at 2.86–2.99 Å
O ×8 at 0.5655 0.4983 0.6654; neighbours 1 Zn at 2.02 Å, 3 Er at 2.27–2.33 Å, 2 Ba at 3.05–3.25 Å
Volume 121.5 Å³ per formula unit, formation energy −3.276 eV/atom

### Ba5Zn4Er8O21
Space group I4/m (No. 87), 76 atoms in the conventional cell
Cell: a = 13.653 Å, c = 5.662 Å
Ba ×8 at 0.3604 0.0356 0.5000; neighbours 10 O at 2.63–3.21 Å
Ba ×2 at 0.0000 0.0000 0.0000; neighbours 10 O at 2.83–2.88 Å
Er ×8 at 0.1426 0.9118 0.5000; neighbours 7 O at 2.27–2.39 Å
Er ×8 at 0.3325 0.7482 0.5000; neighbours 7 O at 2.25–2.44 Å
Zn ×8 at 0.7495 0.0407 0.0000; neighbours 5 O at 1.97–2.11 Å
O ×16 at 0.7420 0.1480 0.7522; neighbours 1 Zn at 2.03 Å, 3 Er at 2.25–2.32 Å, 2 Ba at 3.15–3.21 Å
O ×16 at 0.5480 0.3226 0.7497; neighbours 1 Zn at 2.11 Å, 3 Er at 2.27–2.39 Å, 2 Ba at 2.88 Å
O ×8 at 0.5385 0.1287 0.5000; neighbours 1 Zn at 1.97 Å, 1 Er at 2.44 Å, 4 Ba at 2.63–2.84 Å
O ×2 at 0.0000 0.0000 0.5000; neighbours 4 Er at 2.29 Å, 2 Ba at 2.83 Å
Volume 527.7 Å³ per formula unit, formation energy −3.264 eV/atom

* * *

Isostructural BaEr2A4, A = O, S and Se, Pnma (No. 62) (±0.03 eV per atom)

compound  a (Å)   b (Å)  c (Å)   volume per formula unit (Å³)  A–Er distance (Å)  formation energy from the elements (eV per formula unit)
BaEr2O4   10.337  3.419  12.020  106.2                         2.23               -25.72
BaEr2S4   12.106  4.010  14.359  174.3                         2.68               -17.51
BaEr2Se4  12.611  4.161  14.958  196.3                         2.80               -16.18

* * *

Ba3Er polymorphs (±7 meV/atom)

a) I4/mmm, 199.8 Å³ per formula unit, relative energy 15 meV/atom; a = 5.971 Å, c = 11.207 Å
   Ba (0.000, 0.500, 0.250): 4 Er at 4.09 Å, 8 Ba at 4.09–4.22 Å
   Ba (0.000, 0.000, 0.500): 8 Ba at 4.09 Å, 4 Er at 4.22 Å
   Er (0.000, 0.000, 0.000): 12 Ba at 4.09–4.22 Å
b) P6_3/mmc, 199.9 Å³ per formula unit, relative energy 0 meV/atom; a = 8.309 Å, c = 6.689 Å
   Ba (0.343, 0.172, 0.750): 8 Ba at 4.03–4.28 Å, 4 Er at 4.08–4.16 Å
   Er (0.667, 0.333, 0.250): 12 Ba at 4.08–4.16 Å